Relaxed crystal structures (calculated, machine-learned potential, ±0.05 eV/atom)

### K2FeH4S2O10
Space group P-1 (No. 2), 19 atoms in the conventional cell
Cell: a = 5.352 Å, b = 6.405 Å, c = 7.216 Å, α = 110.23 °, β = 95.63 °, γ = 106.18 °
K ×2 at 0.7834 0.1781 0.7631; neighbours 10 O at 2.72–3.47 Å
Fe ×1 at 0.5000 0.5000 0.5000; neighbours 6 O at 2.10–2.13 Å
H ×2 at 0.6652 0.6605 0.8978; neighbours 1 O at 0.97 Å
H ×2 at 0.3660 0.5312 0.8277; neighbours 1 O at 0.98 Å
S ×2 at 0.8629 0.1917 0.2776; neighbours 4 O at 1.46–1.49 Å
O ×2 at 0.1146 0.2385 0.4154; neighbours 1 S at 1.48 Å, 1 Fe at 2.13 Å, 2 K at 2.77–3.28 Å
O ×2 at 0.7697 0.9468 0.1328; neighbours 1 S at 1.46 Å, 3 K at 2.84–3.47 Å
O ×2 at 0.9034 0.3570 0.1747; neighbours 1 S at 1.47 Å, 2 K at 2.72–2.83 Å
O ×2 at 0.6596 0.2259 0.4025; neighbours 1 S at 1.49 Å, 1 Fe at 2.10 Å, 2 K at 2.76 Å
O ×2 at 0.5356 0.5136 0.8005; neighbours 2 H at 0.97 Å, 1 Fe at 2.13 Å, 1 K at 2.78 Å
Volume 217.7 Å³ per formula unit, formation energy −1.676 eV/atom

---

### KFe2HSe4O12
Space group P2 (No. 3), 40 atoms in the conventional cell
Cell: a = 9.941 Å, b = 5.252 Å, c = 10.539 Å, β = 97.24 °
K ×1 at 0.5000 0.4263 0.0000; neighbours 10 O at 2.70–3.41 Å
K ×1 at 0.0000 0.5091 0.5000; neighbours 10 O at 2.69–3.26 Å
Fe ×2 at 0.7463 0.9987 0.2592; neighbours 6 O at 1.92–2.14 Å
Fe ×2 at 0.2580 0.4838 0.2435; neighbours 6 O at 1.95–2.07 Å
H ×2 at 0.0161 0.8153 0.2643; neighbours 1 O at 1.01 Å
Se ×2 at 0.2282 0.9795 0.0631; neighbours 3 O at 1.69 Å
Se ×2 at 0.2649 0.9905 0.4278; neighbours 3 O at 1.68–1.72 Å
Se ×2 at 0.5984 0.5090 0.3566; neighbours 3 O at 1.68–1.70 Å
Se ×2 at 0.9079 0.4705 0.1515; neighbours 3 O at 1.66–1.80 Å
O ×2 at 0.3063 0.6985 0.0972; neighbours 1 Se at 1.69 Å, 1 Fe at 2.02 Å, 1 K at 2.70 Å
O ×2 at 0.7100 0.0667 0.0737; neighbours 1 Se at 1.70 Å, 1 Fe at 1.98 Å, 1 K at 2.85 Å
O ×2 at 0.3227 0.1794 0.1642; neighbours 1 Se at 1.69 Å, 1 Fe at 1.95 Å, 1 K at 2.92 Å
O ×2 at 0.1952 0.2759 0.3875; neighbours 1 Se at 1.68 Å, 1 Fe at 2.03 Å, 1 K at 2.69 Å
O ×2 at 0.8129 0.9167 0.4423; neighbours 1 Se at 1.70 Å, 1 Fe at 2.01 Å, 1 K at 2.85 Å
O ×2 at 0.1725 0.7927 0.3195; neighbours 1 Se at 1.72 Å, 1 Fe at 2.04 Å, 1 K at 3.10 Å
O ×2 at 0.4304 0.5574 0.3495; neighbours 1 Se at 1.68 Å, 1 Fe at 1.96 Å
O ×2 at 0.6432 0.6743 0.2293; neighbours 1 Se at 1.70 Å, 1 Fe at 1.99 Å, 1 K at 2.95 Å
O ×2 at 0.5989 0.2050 0.3018; neighbours 1 Se at 1.70 Å, 1 Fe at 1.92 Å, 1 K at 3.41 Å
O ×2 at 0.0710 0.4320 0.1364; neighbours 1 Se at 1.66 Å, 1 Fe at 2.07 Å
O ×2 at 0.8828 0.2952 0.2787; neighbours 1 Se at 1.67 Å, 1 Fe at 2.06 Å, 1 K at 2.72 Å
O ×2 at 0.9204 0.7825 0.2233; neighbours 1 H at 1.01 Å, 1 Se at 1.80 Å, 1 Fe at 2.14 Å, 1 K at 3.26 Å
Volume 272.9 Å³ per formula unit, formation energy −1.267 eV/atom

---

### LaFe5H7
Space group C2 (No. 5), 52 atoms in the conventional cell
Cell: a = 5.790 Å, b = 10.015 Å, c = 7.822 Å, β = 90.07 °
La ×4 at 0.4972 0.4956 0.7500; neighbours 12 H at 2.42–3.24 Å
Fe ×4 at 0.2651 0.2418 0.5000; neighbours 5 H at 1.73–2.00 Å, 4 Fe at 2.52–2.65 Å
Fe ×4 at 0.5021 0.8255 0.2669; neighbours 4 H at 1.70–1.82 Å, 6 Fe at 2.52–2.64 Å
Fe ×4 at 0.5071 0.1592 0.2331; neighbours 4 H at 1.70–1.82 Å, 6 Fe at 2.51–2.65 Å
Fe ×2 at 0.5000 0.0068 0.5000; neighbours 5 H at 1.74–1.99 Å, 4 Fe at 2.57 Å
Fe ×4 at 0.2649 0.7516 0.9983; neighbours 5 H at 1.73–1.99 Å, 4 Fe at 2.54–2.62 Å
Fe ×2 at 0.5000 0.9866 0.0000; neighbours 5 H at 1.74–1.98 Å, 4 Fe at 2.51–2.64 Å
H ×4 at 0.2205 0.0708 0.5043; neighbours 2 Fe at 1.73 Å, 2 La at 2.44–2.47 Å
H ×2 at 0.5000 0.3526 0.5000; neighbours 2 Fe at 1.76 Å, 2 La at 2.42 Å
H ×2 at 0.5000 0.6447 0.0000; neighbours 2 Fe at 1.73 Å, 2 La at 2.46 Å
H ×2 at 0.5000 0.8290 0.5000; neighbours 5 Fe at 1.77–1.82 Å
H ×4 at 0.2788 0.2756 0.7514; neighbours 4 Fe at 1.71–2.00 Å, 2 La at 2.54–3.24 Å
H ×4 at 0.2186 0.9247 0.9963; neighbours 2 Fe at 1.74 Å, 2 La at 2.42–2.45 Å
H ×4 at 0.2788 0.2699 0.2519; neighbours 4 Fe at 1.70–1.98 Å, 2 La at 2.61–3.18 Å
H ×2 at 0.5000 0.1625 0.0000; neighbours 5 Fe at 1.76–1.82 Å
H ×4 at 0.5554 0.9942 0.7503; neighbours 4 Fe at 1.70–1.99 Å, 2 La at 2.56–3.23 Å
Volume 113.4 Å³ per formula unit, formation energy −0.062 eV/atom

---

### Li5FeHO4
Space group Pnma (No. 62), 88 atoms in the conventional cell
Cell: a = 8.752 Å, b = 8.928 Å, c = 10.494 Å
Li ×8 at 0.9839 0.5842 0.7024; neighbours 4 O at 1.89–2.28 Å
Li ×8 at 0.0726 0.0662 0.9290; neighbours 4 O at 1.96–2.06 Å
Li ×4 at 0.0813 0.7500 0.9282; neighbours 5 O at 1.97–2.22 Å
Li ×4 at 0.1155 0.2500 0.4767; neighbours 5 O at 1.92–2.16 Å
Li ×8 at 0.1069 0.5692 0.4868; neighbours 4 O at 1.95–2.07 Å
Li ×8 at 0.2057 0.5881 0.1129; neighbours 4 O at 1.90–2.25 Å
Fe ×4 at 0.0206 0.2500 0.7198; neighbours 3 O at 1.87 Å
Fe ×4 at 0.2096 0.2500 0.1236; neighbours 3 O at 1.85 Å
H ×8 at 0.2312 0.5747 0.8139; neighbours 1 O at 0.96 Å
O ×4 at 0.0572 0.7500 0.1144; neighbours 1 Fe at 1.87 Å, 5 Li at 1.94–2.05 Å
O ×8 at 0.0737 0.4164 0.6215; neighbours 1 Fe at 1.87 Å, 5 Li at 1.89–2.16 Å
O ×8 at 0.0793 0.4158 0.1192; neighbours 1 Fe at 1.87 Å, 5 Li at 1.90–2.10 Å
O ×4 at 0.0793 0.7500 0.6082; neighbours 1 Fe at 1.85 Å, 5 Li at 1.92–2.07 Å
O ×8 at 0.2432 0.0734 0.4032; neighbours 1 H at 0.96 Å, 6 Li at 1.95–2.28 Å
Volume 102.5 Å³ per formula unit, formation energy −1.834 eV/atom

---

### Li2FeHP2O8
Space group P2_1 (No. 4), 28 atoms in the conventional cell
Cell: a = 4.807 Å, b = 7.956 Å, c = 7.459 Å, β = 104.06 °
Li ×2 at 0.8692 0.3679 0.4080; neighbours 5 O at 1.91–2.38 Å
Li ×2 at 0.3511 0.1300 0.9097; neighbours 5 O at 1.93–2.25 Å
Fe ×2 at 0.7518 0.9991 0.2442; neighbours 6 O at 1.94–2.07 Å
P ×2 at 0.8792 0.3457 0.0167; neighbours 4 O at 1.52–1.54 Å
P ×2 at 0.3813 0.1580 0.5091; neighbours 4 O at 1.52–1.57 Å
H ×2 at 0.2882 0.5171 0.2674; neighbours 1 O at 1.02 Å
O ×2 at 0.8628 0.5452 0.5911; neighbours 1 P at 1.52 Å, 1 Li at 1.97 Å, 1 Fe at 1.99 Å
O ×2 at 0.7632 0.1741 0.0580; neighbours 1 P at 1.53 Å, 1 Fe at 1.98 Å, 1 Li at 2.05 Å
O ×2 at 0.8969 0.8221 0.0975; neighbours 1 P at 1.54 Å, 1 Li at 1.93 Å, 1 Fe at 2.01 Å
O ×2 at 0.9967 0.4397 0.1969; neighbours 1 P at 1.52 Å, 2 Li at 1.91–2.25 Å
O ×2 at 0.2663 0.3246 0.5601; neighbours 1 P at 1.52 Å, 1 Li at 2.00 Å, 1 Fe at 2.03 Å
O ×2 at 0.3908 0.6788 0.5989; neighbours 1 P at 1.52 Å, 1 Li at 1.95 Å, 1 Fe at 2.07 Å
O ×2 at 0.5086 0.0651 0.6976; neighbours 1 H at 1.02 Å, 1 P at 1.57 Å, 2 Li at 1.98–2.38 Å
O ×2 at 0.3681 0.9526 0.0965; neighbours 1 P at 1.54 Å, 1 Fe at 1.94 Å, 1 Li at 1.97 Å
Volume 138.4 Å³ per formula unit, formation energy −2.329 eV/atom

---

### LiFeH2PO5
Space group Pna2_1 (No. 33), 40 atoms in the conventional cell
Cell: a = 11.491 Å, b = 7.595 Å, c = 5.007 Å
Li ×4 at 0.2929 0.3032 0.7138; neighbours 4 O at 1.89–1.93 Å
Fe ×4 at 0.3823 0.1284 0.2082; neighbours 4 O at 1.96–2.03 Å
P ×4 at 0.3450 0.8912 0.7138; neighbours 4 O at 1.53 Å
H ×4 at 0.5521 0.4480 0.1810; neighbours 1 O at 0.97 Å
H ×4 at 0.4990 0.6301 0.2445; neighbours 1 O at 0.96 Å
O ×4 at 0.4369 0.4260 0.6544; neighbours 2 H at 0.96 Å, 1 Li at 1.92 Å
O ×4 at 0.4580 0.7919 0.6450; neighbours 1 P at 1.54 Å, 1 Fe at 1.96 Å
O ×4 at 0.3509 0.0782 0.5968; neighbours 1 P at 1.54 Å, 1 Li at 1.93 Å, 1 Fe at 2.02 Å
O ×4 at 0.3307 0.9061 0.0181; neighbours 1 P at 1.54 Å, 1 Li at 1.89 Å, 1 Fe at 2.03 Å
O ×4 at 0.2575 0.2907 0.0912; neighbours 1 P at 1.53 Å, 1 Li at 1.93 Å, 1 Fe at 1.98 Å
Volume 109.2 Å³ per formula unit, formation energy −1.970 eV/atom